Lowest-energy products of mixtures of solids, 0 K (computed, from a machine-learned potential)

Li2O + Sr: no products of lower energy found

TmN + DyN: no products of lower energy found

3 Ag2O + 2 Lu -> 6 Ag + Lu2O3
Formation energies (kcal/mol): Ag2O -8.3; Lu 0.0; Ag 0.0; Lu2O3 -458.3.
ΔE = 6×(0.0) + 1×(-458.3) − 3×(-8.3) − 2×(0.0) ≈ -433 ± 5 kcal/mol

CeBr3 + PdBr2: no products of lower energy found

3 IrS2 + 4 Nd = 3 Ir + 2 Nd2S3   -463 ± 10 kcal/mol
Be3N2 + Si3N4 = 3 BeSiN2   -43 ± 9 kcal/mol

WO3 + Ac2O3: no products of lower energy found
Gd2Se3 + ZnSe: no products of lower energy found
TmI3 + FeI2: no products of lower energy found
ScCl3 + FeCl3: no products of lower energy found
RhBr3 + Ir: no products of lower energy found
ErI3 + HfI4: no products of lower energy found